# Crystal structures (computed, ±5 kJ/mol per atom)

### Cr3As
Space group Pm-3n (No. 223), 8 atoms in the conventional cell
Cell: a = 4.587 Å
Cr ×6 at 0.2500 0.0000 0.5000; neighbours 10 Cr at 2.29–2.81 Å, 4 As at 2.56 Å
As ×2 at 0.0000 0.0000 0.0000; neighbours 12 Cr at 2.56 Å
Volume 48.3 Å³ per formula unit, formation energy -48 kJ/mol
Same arrangement of atoms: Zr3Au, Mo3Al, Nb3Sn, V3Co

### CrAs
Space group P6_3/mmc (No. 194), 4 atoms in the conventional cell
Cell: a = 3.676 Å, c = 5.519 Å
Cr ×2 at 0.0000 0.0000 0.0000; neighbours 6 As at 2.53 Å, 2 Cr at 2.76 Å
As ×2 at 0.3333 0.6667 0.2500; neighbours 6 Cr at 2.53 Å
Volume 32.3 Å³ per formula unit, formation energy -50 kJ/mol
Same arrangement of atoms: RhTe, VTe

### CuPb2CrAsO9
Space group P2_1/c (No. 14), 56 atoms in the conventional cell
Cell: a = 8.318 Å, b = 5.830 Å, c = 16.843 Å, β = 109.33 °
Cr ×4 at 0.0505 0.2540 0.1531; neighbours 4 O at 1.62–1.69 Å
Cu ×4 at 0.5158 0.0159 0.2514; neighbours 6 O at 1.81–2.44 Å
As ×4 at 0.4996 0.2612 0.0857; neighbours 4 O at 1.66–1.71 Å
Pb ×4 at 0.2030 0.2062 0.3735; neighbours 9 O at 2.31–3.00 Å
Pb ×4 at 0.2258 0.7871 0.0665; neighbours 8 O at 2.46–2.93 Å
O ×4 at 0.2542 0.2358 0.2059; neighbours 1 Cr at 1.64 Å, 2 Cu at 2.42–2.44 Å, 1 Pb at 3.00 Å
O ×4 at 0.0136 0.5170 0.4058; neighbours 1 Cr at 1.68 Å, 3 Pb at 2.57–2.93 Å
O ×4 at 0.0106 0.4904 0.0915; neighbours 1 Cr at 1.69 Å, 2 Pb at 2.40–2.62 Å
O ×4 at 0.4773 0.5044 0.1379; neighbours 1 As at 1.71 Å, 1 Cu at 1.85 Å, 2 Pb at 2.62–2.97 Å
O ×4 at 0.6549 0.3306 0.0485; neighbours 1 As at 1.66 Å, 2 Pb at 2.55–2.62 Å
O ×4 at 0.6374 0.2790 0.2799; neighbours 2 Cu at 1.81–1.83 Å, 1 Pb at 2.46 Å
O ×4 at 0.0518 0.7803 0.2805; neighbours 1 Cr at 1.62 Å, 2 Pb at 2.79–2.98 Å
O ×4 at 0.3120 0.1919 0.0136; neighbours 1 As at 1.68 Å, 2 Pb at 2.31–2.70 Å
O ×4 at 0.5404 0.0175 0.1457; neighbours 1 As at 1.71 Å, 1 Cu at 1.86 Å, 2 Pb at 2.85–2.90 Å
Volume 192.7 Å³ per formula unit, formation energy -1817 kJ/mol

### EuCr2As2
Space group I4/mmm (No. 139), 10 atoms in the conventional cell
Cell: a = 3.912 Å, c = 12.609 Å
Eu ×2 at 0.0000 0.0000 0.0000; neighbours 8 As at 3.22 Å, 8 Cr at 3.71 Å, 4 Eu at 3.91 Å
Cr ×4 at 0.0000 0.5000 0.2500; neighbours 4 As at 2.47 Å, 4 Cr at 2.77 Å, 4 Eu at 3.71 Å
As ×4 at 0.5000 0.5000 0.1304; neighbours 4 Cr at 2.47 Å, 4 Eu at 3.22 Å
Volume 96.5 Å³ per formula unit, formation energy -294 kJ/mol

### CrFeAs
Space group P-62m (No. 189), 9 atoms in the conventional cell
Cell: a = 6.057 Å, c = 3.667 Å
Cr ×3 at 0.5861 0.0000 0.5000; neighbours 5 As at 2.51–2.59 Å, 6 Fe at 2.75–2.85 Å, 4 Cr at 3.16 Å
Fe ×3 at 0.2477 0.0000 0.0000; neighbours 4 As at 2.32–2.37 Å, 2 Fe at 2.60 Å, 6 Cr at 2.75–2.85 Å
As ×2 at 0.3333 0.6667 0.0000; neighbours 3 Fe at 2.32 Å, 6 Cr at 2.59 Å
As ×1 at 0.0000 0.0000 0.5000; neighbours 6 Fe at 2.37 Å, 3 Cr at 2.51 Å
Volume 38.8 Å³ per formula unit, formation energy -41 kJ/mol
Same arrangement of atoms: CaCdSn, CaCdPb

### CrFe3As2
Space group P-4m2 (No. 115), 6 atoms in the conventional cell
Cell: a = 3.669 Å, c = 6.014 Å
Cr ×1 at 0.0000 0.0000 0.5000; neighbours 4 As at 2.46 Å, 8 Fe at 2.59–2.67 Å
Fe ×1 at 0.5000 0.5000 0.5000; neighbours 4 As at 2.46 Å, 4 Cr at 2.59 Å, 4 Fe at 2.67 Å
Fe ×2 at 0.0000 0.5000 0.8236; neighbours 5 As at 2.43–2.61 Å, 6 Fe at 2.67–3.35 Å, 2 Cr at 2.67 Å
As ×2 at 0.0000 0.5000 0.2278; neighbours 7 Fe at 2.43–2.61 Å, 2 Cr at 2.46 Å
Volume 81.0 Å³ per formula unit, formation energy -33 kJ/mol
Same arrangement of atoms: Fe3CuAs2